## Ternary oxides from V2O5 and oxides of the 3d metals (calculated, from a machine-learned potential, ±18 kJ/mol)

| element | reaction | reaction energy per formula unit formed (kJ/mol) | change in volume (%) |
| --- | --- | --- | --- |
| Mn | 2 MnO + V2O5 ⟶ Mn2V2O7 | -128 | 6.0 |
| Co | 2 CoO + V2O5 ⟶ Co2V2O7 | -103 | -6.4 |
| Ni | 2 NiO + V2O5 ⟶ Ni2V2O7 | -81 | -1.0 |
| Cu | 2 CuO + V2O5 ⟶ Cu2V2O7 | -28 | 2.0 |
| Zn | 2 ZnO + V2O5 ⟶ Zn2V2O7 | -38 | 6.6 |

* * *

## Ternary oxides from V2O5 and oxides of the alkaline earth metals (±0.15 eV)

element  reaction             energy per formula unit of product (eV)
Mg       MgO + V2O5 → MgV2O6  −0.52
Ca       CaO + V2O5 → CaV2O6  −1.54
Sr       SrO + V2O5 → SrV2O6  −2.19
Ba       BaO + V2O5 → BaV2O6  −2.58

* * *

## Ternary oxides from BaO and oxides of the pnictogens (±18 kJ/mol)

element: P, As, Sb
reaction: P2O5 + 2 BaO ⟶ Ba2P2O7, As2O5 + 2 BaO ⟶ Ba2As2O7, Sb2O5 + 2 BaO ⟶ Ba2Sb2O7
reaction energy per formula unit formed (kJ/mol): -714, -549, -363